Crystal structures (computed, ±0.05 eV/atom)

### NaSrFeF6
Space group P2_12_12_1 (No. 19), 36 atoms in the conventional cell
Cell: a = 5.375 Å, b = 9.281 Å, c = 10.256 Å
Na ×4 at 0.5449 0.1489 0.5849; neighbours 6 F at 2.21–2.35 Å
Sr ×4 at 0.9933 0.3153 0.8225; neighbours 7 F at 2.38–2.66 Å
Fe ×4 at 0.5391 0.5009 0.6268; neighbours 6 F at 1.91–1.95 Å
F ×4 at 0.7104 0.1209 0.7950; neighbours 1 Fe at 1.92 Å, 1 Na at 2.35 Å, 1 Sr at 2.38 Å
F ×4 at 0.6403 0.9938 0.0341; neighbours 1 Fe at 1.91 Å, 1 Na at 2.21 Å, 1 Sr at 2.43 Å
F ×4 at 0.2934 0.1430 0.4123; neighbours 1 Fe at 1.95 Å, 2 Na at 2.23–2.35 Å, 1 Sr at 2.66 Å
F ×4 at 0.2809 0.1599 0.9528; neighbours 1 Fe at 1.94 Å, 2 Sr at 2.50–2.58 Å
F ×4 at 0.8492 0.1627 0.3149; neighbours 1 Fe at 1.93 Å, 1 Na at 2.28 Å, 1 Sr at 2.38 Å
F ×4 at 0.7220 0.5242 0.7868; neighbours 1 Fe at 1.93 Å, 1 Na at 2.26 Å, 1 Sr at 2.45 Å
Volume 127.9 Å³ per formula unit, formation energy −3.267 eV/atom

### CH5Cl4NSi2
Space group P2_1/c (No. 14), 52 atoms in the conventional cell
Cell: a = 7.418 Å, b = 11.635 Å, c = 10.056 Å, β = 90.48 °
Si ×4 at 0.4472 0.6937 0.8000; neighbours 1 H at 1.46 Å, 1 N at 1.70 Å, 2 Cl at 2.04 Å
Si ×4 at 0.1611 0.5391 0.6900; neighbours 1 H at 1.46 Å, 1 N at 1.70 Å, 2 Cl at 2.04 Å
H ×4 at 0.1215 0.7264 0.9586; neighbours 1 C at 1.09 Å
H ×4 at 0.2157 0.5963 0.0218; neighbours 1 C at 1.09 Å
H ×4 at 0.0130 0.5949 0.9278; neighbours 1 C at 1.09 Å
H ×4 at 0.5308 0.6680 0.6725; neighbours 1 Si at 1.46 Å
H ×4 at 0.2866 0.5348 0.5794; neighbours 1 Si at 1.46 Å
C ×4 at 0.1446 0.6356 0.9381; neighbours 3 H at 1.09 Å, 1 N at 1.48 Å
N ×4 at 0.2488 0.6216 0.8141; neighbours 1 C at 1.48 Å, 2 Si at 1.70 Å
Cl ×4 at 0.4017 0.8667 0.8150; neighbours 1 Si at 2.05 Å
Cl ×4 at 0.6164 0.6517 0.9532; neighbours 1 Si at 2.04 Å
Cl ×4 at 0.9202 0.6054 0.6257; neighbours 1 Si at 2.05 Å
Cl ×4 at 0.1028 0.3783 0.7570; neighbours 1 Si at 2.04 Å
Volume 217.0 Å³ per formula unit, formation energy −0.737 eV/atom

### Na3MgCPO7
Space group P2_1/m (No. 11), 26 atoms in the conventional cell
Cell: a = 5.112 Å, b = 6.590 Å, c = 8.772 Å, β = 90.43 °
Na ×4 at 0.7492 0.4944 0.7652; neighbours 7 O at 2.29–2.77 Å
Na ×2 at 0.7637 0.7500 0.4188; neighbours 6 O at 2.31–2.70 Å
Mg ×2 at 0.7831 0.2500 0.1466; neighbours 6 O at 2.00–2.21 Å
P ×2 at 0.7075 0.7500 0.0848; neighbours 4 O at 1.53 Å
C ×2 at 0.7299 0.2500 0.4356; neighbours 3 O at 1.28 Å
O ×2 at 0.9569 0.2500 0.3733; neighbours 1 C at 1.29 Å, 1 Mg at 2.17 Å, 3 Na at 2.31–2.57 Å
O ×2 at 0.5264 0.2500 0.3482; neighbours 1 C at 1.29 Å, 1 Mg at 2.21 Å, 3 Na at 2.41–2.53 Å
O ×2 at 0.7074 0.2500 0.5809; neighbours 1 C at 1.28 Å, 4 Na at 2.29–2.70 Å
O ×4 at 0.7788 0.9375 0.1809; neighbours 1 P at 1.54 Å, 1 Mg at 2.08 Å, 3 Na at 2.43–2.77 Å
O ×2 at 0.8501 0.7500 0.9323; neighbours 1 P at 1.53 Å, 1 Mg at 2.00 Å, 2 Na at 2.29 Å
O ×2 at 0.5899 0.2500 0.9468; neighbours 1 P at 1.54 Å, 1 Mg at 2.01 Å, 2 Na at 2.41 Å
Volume 147.8 Å³ per formula unit, formation energy −2.462 eV/atom